Crystal structure (calculated, ±3 kJ/mol per atom)

### ScTa3Si3S3O24
Space group P1 (No. 1), 102 atoms in the conventional cell
Cell: a = 8.737 Å, b = 8.750 Å, c = 22.207 Å, α = 89.15 °, β = 89.47 °, γ = 60.23 °
Sc: neighbours 6 O at 1.92–2.39 Å
Ta: neighbours 6 O at 1.81–2.22 Å
Si: neighbours 4 O at 1.55–1.68 Å
S: neighbours 4 O at 1.42–1.52 Å
O: neighbours 0 to 1 S at 1.42–1.52 Å, 0 to 1 Sc at 1.92–2.39 Å, 0 to 1 Si at 1.55–1.68 Å, 0 to 1 Ta at 1.81–2.22 Å
Volume 491.2 Å³ per formula unit, formation energy -8438 kJ/mol